## Crystal structures (computed, machine-learned potential, ±0.05 eV per atom)

HgNO5
Space group Pbcm (No. 57), 28 atoms in the conventional cell
Cell: a = 3.103 Å, b = 13.828 Å, c = 9.632 Å
Hg ×4 at 0.6460 0.7500 0.0000; neighbours 4 O at 2.01 Å
N ×4 at 0.4238 0.5448 0.2500; neighbours 3 O at 1.22–1.24 Å
O ×4 at 0.6019 0.6239 0.2500; neighbours 1 N at 1.22 Å
O ×8 at 0.3250 0.5018 0.3585; neighbours 1 N at 1.24 Å
O ×8 at 0.1460 0.8248 0.0772; neighbours 2 Hg at 2.01 Å
Volume 103.3 Å³ per formula unit, formation energy 1.74 eV per formula unit

HgNO3
Space group P2_1 (No. 4), 40 atoms in the conventional cell
Cell: a = 6.189 Å, b = 8.243 Å, c = 11.624 Å, β = 94.17 °
Hg ×2 at 0.6737 0.3326 0.8587; neighbours 4 O at 2.20–2.78 Å, 1 Hg at 2.51 Å
Hg ×2 at 0.7012 0.9448 0.1786; neighbours 3 O at 2.17–2.73 Å, 1 Hg at 2.51 Å
Hg ×2 at 0.8527 0.9843 0.5925; neighbours 1 O at 2.18 Å, 1 Hg at 2.51 Å
Hg ×2 at 0.2288 0.9928 0.6885; neighbours 3 O at 2.17–2.74 Å, 1 Hg at 2.51 Å
N ×2 at 0.5042 0.8444 0.4414; neighbours 3 O at 1.23–1.30 Å
N ×2 at 0.5840 0.8639 0.8313; neighbours 3 O at 1.21–1.32 Å
N ×2 at 0.9495 0.6045 0.6758; neighbours 3 O at 1.22–1.30 Å
N ×2 at 0.9940 0.6170 0.0522; neighbours 3 O at 1.22–1.31 Å
O ×2 at 0.6770 0.2997 0.5953; neighbours 1 N at 1.23 Å
O ×2 at 0.6740 0.7944 0.4039; neighbours 1 N at 1.24 Å
O ×2 at 0.5185 0.9520 0.5229; neighbours 1 N at 1.30 Å, 2 Hg at 2.18–2.74 Å
O ×2 at 0.7637 0.8363 0.8760; neighbours 1 N at 1.21 Å
O ×2 at 0.5772 0.2783 0.1592; neighbours 1 N at 1.23 Å, 1 Hg at 2.72 Å
O ×2 at 0.5578 0.9967 0.7676; neighbours 1 N at 1.32 Å, 1 Hg at 2.17 Å
O ×2 at 0.7699 0.6578 0.6454; neighbours 1 N at 1.22 Å
O ×2 at 0.1145 0.6321 0.6247; neighbours 1 N at 1.24 Å
O ×2 at 0.9687 0.5158 0.7682; neighbours 1 N at 1.30 Å, 2 Hg at 2.17–2.65 Å
O ×2 at 0.1460 0.6201 0.9890; neighbours 1 N at 1.23 Å, 2 Hg at 2.65–2.68 Å
O ×2 at 0.8366 0.5281 0.0398; neighbours 1 N at 1.22 Å, 1 Hg at 2.78 Å
O ×2 at 0.0063 0.7164 0.1399; neighbours 1 N at 1.31 Å, 2 Hg at 2.20–2.73 Å
Volume 73.9 Å³ per formula unit, formation energy -1.52 eV per formula unit

Hg4PNO8
Space group P2_1/c (No. 14), 56 atoms in the conventional cell
Cell: a = 7.318 Å, b = 7.970 Å, c = 15.445 Å, β = 104.02 °
Hg ×4 at 0.8394 0.9876 0.7494; neighbours 3 O at 2.17–2.56 Å
Hg ×4 at 0.7441 0.3767 0.0815; neighbours 2 O at 2.11–2.35 Å, 1 Hg at 2.67 Å
Hg ×4 at 0.1381 0.3051 0.9039; neighbours 3 O at 2.19–2.53 Å, 1 Hg at 2.67 Å
Hg ×4 at 0.7026 0.5701 0.7360; neighbours 5 O at 2.02–2.71 Å
P ×4 at 0.3774 0.2170 0.1116; neighbours 4 O at 1.52–1.57 Å
N ×4 at 0.3038 0.7179 0.1217; neighbours 3 O at 1.22–1.27 Å
O ×4 at 0.8116 0.7293 0.4561; neighbours 1 P at 1.52 Å, 1 Hg at 2.19 Å
O ×4 at 0.5438 0.1829 0.0693; neighbours 1 P at 1.54 Å, 1 Hg at 2.11 Å
O ×4 at 0.6274 0.5750 0.3211; neighbours 1 P at 1.54 Å, 2 Hg at 2.17–2.63 Å
O ×4 at 0.5751 0.8874 0.3371; neighbours 1 P at 1.57 Å, 1 Hg at 2.03 Å
O ×4 at 0.2553 0.7309 0.1941; neighbours 1 N at 1.26 Å, 2 Hg at 2.56–2.62 Å
O ×4 at 0.4668 0.7309 0.1167; neighbours 1 N at 1.22 Å, 1 Hg at 2.71 Å
O ×4 at 0.1733 0.6862 0.0525; neighbours 1 N at 1.27 Å, 2 Hg at 2.35–2.53 Å
O ×4 at 0.8896 0.9438 0.1592; neighbours 3 Hg at 2.02–2.21 Å
Volume 218.5 Å³ per formula unit, formation energy -11.94 eV per formula unit

Hg4Pb2N6O19
Space group Fd-3m (No. 227), 248 atoms in the conventional cell, origin choice 2
Cell: a = 15.358 Å
Hg ×32 at 0.7039 0.5461 0.2039; neighbours 1 O at 2.10 Å, 1 Hg at 2.45 Å
Pb ×16 at 0.7500 0.5000 0.7500; neighbours 12 O at 2.76–2.86 Å
N ×48 at 0.8750 0.3750 0.6372; neighbours 3 O at 1.25 Å
O ×96 at 0.9250 0.0967 0.8250; neighbours 1 N at 1.25 Å, 1 Pb at 2.86 Å
O ×48 at 0.7192 0.3750 0.8750; neighbours 1 N at 1.26 Å, 2 Pb at 2.76 Å
O ×8 at 0.6250 0.6250 0.1250; neighbours 4 Hg at 2.10 Å
Volume 452.8 Å³ per formula unit, formation energy -14.25 eV per formula unit

RbHgN3O6
Space group R3 (No. 146), 33 atoms in the conventional cell
Cell: a = 7.663 Å, c = 9.182 Å
Rb ×3 at 0.0000 0.0000 0.0019; neighbours 12 O at 3.05–3.35 Å
Hg ×3 at 0.0000 0.0000 0.4654; neighbours 6 O at 2.46–2.60 Å
N ×9 at 0.2778 0.1144 0.6445; neighbours 2 O at 1.24–1.26 Å
O ×9 at 0.2632 0.3764 0.4168; neighbours 1 N at 1.24 Å, 1 Hg at 2.60 Å, 2 Rb at 3.06–3.35 Å
O ×9 at 0.2339 0.9973 0.2830; neighbours 1 N at 1.26 Å, 1 Hg at 2.46 Å, 2 Rb at 3.05–3.15 Å
Volume 155.7 Å³ per formula unit, formation energy -5.64 eV per formula unit
Same arrangement of atoms: KCdN3O6, CsHgN3O6, CsCaN3O6, RbCdN3O6

HgN3S
Space group Pnma (No. 62), 40 atoms in the conventional cell
Cell: a = 11.287 Å, b = 17.229 Å, c = 3.846 Å
Hg ×8 at 0.6184 0.4588 0.5244; neighbours 3 N at 2.06–2.49 Å
S ×8 at 0.4078 0.3752 0.1320; neighbours 2 N at 1.52–1.55 Å
N ×8 at 0.5345 0.3704 0.2621; neighbours 1 S at 1.52 Å, 1 Hg at 2.06 Å
N ×8 at 0.3275 0.4473 0.1734; neighbours 1 S at 1.55 Å, 2 Hg at 2.08–2.49 Å
N ×8 at 0.7059 0.2817 0.8022; neighbours 1 N at 1.09 Å
Volume 93.5 Å³ per formula unit, formation energy 3.00 eV per formula unit

Hg4Ti16N5
Space group Pm (No. 6), 25 atoms in the conventional cell
Cell: a = 4.159 Å, b = 3.029 Å, c = 29.919 Å, β = 90.01 °
Ti ×1 at 0.3005 0.0000 0.0018; neighbours 2 N at 2.06 Å, 6 Ti at 2.85–3.01 Å, 4 Hg at 2.96 Å
Ti ×1 at 0.2990 0.0000 0.1985; neighbours 8 Ti at 2.94–3.04 Å, 4 Hg at 2.96 Å
Ti ×1 at 0.3035 0.0000 0.2968; neighbours 1 N at 1.88 Å, 3 Ti at 2.94–2.98 Å, 4 Hg at 2.96–2.97 Å
Ti ×1 at 0.2999 0.0000 0.6007; neighbours 2 N at 2.11 Å, 10 Ti at 2.84–2.97 Å
Ti ×1 at 0.2976 0.0000 0.9033; neighbours 1 N at 1.88 Å, 3 Ti at 2.95–2.98 Å, 4 Hg at 2.96 Å
Ti ×1 at 0.7998 0.5000 0.1490; neighbours 2 N at 2.10 Å, 9 Ti at 2.85–3.01 Å, 1 Hg at 2.95 Å
Ti ×1 at 0.8240 0.5000 0.3508; neighbours 2 N at 1.93 Å, 6 Ti at 2.97–3.03 Å, 2 Hg at 3.06–3.09 Å
Ti ×1 at 0.2995 0.0000 0.5050; neighbours 8 Ti at 2.86–3.03 Å, 4 Hg at 3.00 Å
Ti ×1 at 0.3013 0.0000 0.6957; neighbours 2 N at 2.05 Å, 6 Ti at 2.84–2.99 Å, 4 Hg at 2.99 Å
Ti ×1 at 0.7767 0.5000 0.8495; neighbours 2 N at 1.93 Å, 6 Ti at 2.97–3.03 Å, 2 Hg at 3.08 Å
Ti ×1 at 0.2989 0.0000 0.0970; neighbours 4 N at 2.08–2.10 Å, 12 Ti at 2.85–3.04 Å
Ti ×1 at 0.3026 0.0000 0.4046; neighbours 1 N at 1.88 Å, 4 Hg at 2.95 Å, 3 Ti at 2.97–3.00 Å
Ti ×1 at 0.7997 0.5000 0.5509; neighbours 11 Ti at 2.90–3.03 Å, 1 Hg at 2.93 Å
Ti ×1 at 0.8001 0.5000 0.6478; neighbours 2 N at 2.08 Å, 9 Ti at 2.90–2.95 Å, 1 Hg at 2.96 Å
Ti ×1 at 0.2995 0.0000 0.7958; neighbours 1 N at 1.88 Å, 4 Hg at 2.96 Å, 3 Ti at 2.97–2.99 Å
Ti ×1 at 0.7989 0.5000 0.0537; neighbours 4 N at 2.06–2.09 Å, 11 Ti at 2.85–3.03 Å, 1 Hg at 3.03 Å
Hg ×1 at 0.8007 0.5000 0.2476; neighbours 10 Ti at 2.95–3.09 Å, 2 Hg at 3.03 Å
Hg ×1 at 0.8007 0.5000 0.4531; neighbours 10 Ti at 2.93–3.06 Å, 2 Hg at 3.03 Å
Hg ×1 at 0.8005 0.5000 0.7467; neighbours 10 Ti at 2.96–3.08 Å, 2 Hg at 3.03 Å
Hg ×1 at 0.7997 0.5000 0.9526; neighbours 10 Ti at 2.96–3.09 Å, 2 Hg at 3.03 Å
N ×1 at 0.2986 0.5000 0.0483; neighbours 6 Ti at 2.06–2.10 Å
N ×1 at 0.7988 0.0000 0.1006; neighbours 6 Ti at 2.06–2.10 Å
N ×1 at 0.5356 0.0000 0.3507; neighbours 4 Ti at 1.88–1.93 Å
N ×1 at 0.2998 0.5000 0.6497; neighbours 6 Ti at 2.05–2.11 Å
N ×1 at 0.0641 0.0000 0.8495; neighbours 4 Ti at 1.88–1.93 Å
Volume 376.9 Å³ per formula unit, formation energy -17.50 eV per formula unit

Na3Hg2
Space group P4_2/mnm (No. 136), 20 atoms in the conventional cell
Cell: a = 8.711 Å, c = 7.043 Å
Na ×4 at 0.1404 0.1404 0.0000; neighbours 6 Hg at 3.14–3.18 Å, 5 Na at 3.36–3.57 Å
Na ×4 at 0.3125 0.6875 0.0000; neighbours 6 Hg at 3.06–3.16 Å, 4 Na at 3.17–3.57 Å
Na ×4 at 0.0000 0.5000 0.0000; neighbours 6 Na at 3.17–3.52 Å, 4 Hg at 3.71 Å
Hg ×8 at 0.6298 0.6298 0.7943; neighbours 2 Hg at 2.90–3.20 Å, 8 Na at 3.06–3.71 Å
Volume 133.6 Å³ per formula unit, formation energy -0.81 eV per formula unit